Crystal structures (calculated, ±6 kJ/mol per atom)

### PdPt
Space group R-3m (No. 166), 6 atoms in the conventional cell
Cell: a = 2.744 Å, c = 13.502 Å
Pd ×3 at 0.6667 0.3333 0.3333; neighbours 6 Pd at 2.74 Å, 6 Pt at 2.75 Å
Pt ×3 at 0.3333 0.6667 0.1667; neighbours 6 Pt at 2.74 Å, 6 Pd at 2.75 Å
Volume 29.3 Å³ per formula unit, formation energy -9 kJ/mol

### PdPt3
Space group I4/mmm (No. 139), 8 atoms in the conventional cell
Cell: a = 3.905 Å, c = 7.758 Å
Pd ×2 at 0.0000 0.0000 0.0000; neighbours 12 Pt at 2.75 Å
Pt ×4 at 0.5000 0.0000 0.7500; neighbours 4 Pd at 2.75 Å, 8 Pt at 2.75 Å
Pt ×2 at 0.5000 0.5000 0.0000; neighbours 8 Pt at 2.75 Å, 4 Pd at 2.76 Å
Volume 59.2 Å³ per formula unit, formation energy -12 kJ/mol

### Pd3Pt3Sn2
Space group Pmmm (No. 47), 8 atoms in the conventional cell
Cell: a = 3.969 Å, b = 3.974 Å, c = 7.951 Å
Sn ×2 at 0.5000 0.5000 0.2521; neighbours 6 Pt at 2.80–2.82 Å, 6 Pd at 2.80 Å
Pd ×2 at 0.0000 0.0000 0.2500; neighbours 4 Sn at 2.81 Å, 2 Pd at 2.81 Å, 6 Pt at 2.81 Å
Pd ×1 at 0.5000 0.0000 0.5000; neighbours 4 Sn at 2.80 Å, 4 Pt at 2.81 Å, 4 Pd at 2.81 Å
Pt ×1 at 0.5000 0.0000 0.0000; neighbours 4 Pt at 2.81 Å, 4 Pd at 2.81 Å, 4 Sn at 2.82 Å
Pt ×1 at 0.0000 0.5000 0.5000; neighbours 4 Sn at 2.80 Å, 8 Pd at 2.81 Å
Pt ×1 at 0.0000 0.5000 0.0000; neighbours 4 Pt at 2.81 Å, 4 Pd at 2.81 Å, 4 Sn at 2.82 Å
Volume 125.4 Å³ per formula unit, formation energy -396 kJ/mol

### UPdPt4
Space group F-43m (No. 216), 24 atoms in the conventional cell
Cell: a = 7.411 Å
U ×4 at 0.2500 0.7500 0.7500; neighbours 12 Pt at 3.07 Å, 4 Pd at 3.21 Å
Pd ×4 at 0.5000 0.5000 0.0000; neighbours 12 Pt at 3.07 Å, 4 U at 3.21 Å
Pt ×16 at 0.1255 0.6255 0.1255; neighbours 6 Pt at 2.61–2.63 Å, 3 Pd at 3.07 Å, 3 U at 3.07 Å
Volume 101.8 Å³ per formula unit, formation energy -361 kJ/mol

### Y2PdPt
Space group Fm-3m (No. 225), 16 atoms in the conventional cell
Cell: a = 6.922 Å
Y ×8 at 0.7500 0.2500 0.7500; neighbours 4 Pt at 3.00 Å, 4 Pd at 3.00 Å, 6 Y at 3.46 Å
Pd ×4 at 0.0000 0.5000 0.0000; neighbours 8 Y at 3.00 Å
Pt ×4 at 0.0000 0.0000 0.0000; neighbours 8 Y at 3.00 Å
Volume 82.9 Å³ per formula unit, formation energy -405 kJ/mol

### Yb2PdPt
Space group Fm-3m (No. 225), 16 atoms in the conventional cell
Cell: a = 6.841 Å
Yb ×8 at 0.7500 0.7500 0.7500; neighbours 4 Pt at 2.96 Å, 4 Pd at 2.96 Å, 6 Yb at 3.42 Å
Pd ×4 at 0.0000 0.0000 0.0000; neighbours 8 Yb at 2.96 Å, 6 Pt at 3.42 Å
Pt ×4 at 0.0000 0.0000 0.5000; neighbours 8 Yb at 2.96 Å, 6 Pd at 3.42 Å
Volume 80.1 Å³ per formula unit, formation energy -329 kJ/mol

### PdPtZn2
Space group Fm-3m (No. 225), 16 atoms in the conventional cell
Cell: a = 6.054 Å
Zn ×8 at 0.2500 0.2500 0.2500; neighbours 4 Pt at 2.62 Å, 4 Pd at 2.62 Å, 6 Zn at 3.03 Å
Pd ×4 at 0.5000 0.5000 0.5000; neighbours 8 Zn at 2.62 Å, 6 Pt at 3.03 Å
Pt ×4 at 0.0000 0.0000 0.0000; neighbours 8 Zn at 2.62 Å, 6 Pd at 3.03 Å
Volume 55.5 Å³ per formula unit, formation energy -245 kJ/mol

### Pu3Pd4
Space group R-3 (No. 148), 42 atoms in the conventional cell
Cell: a = 13.288 Å, c = 5.693 Å
Pu ×18 at 0.3793 0.5009 0.9054; neighbours 9 Pd at 2.87–3.28 Å, 9 Pu at 3.40–4.44 Å
Pd ×3 at 0.3333 0.6667 0.6667; neighbours 2 Pd at 2.85 Å, 6 Pu at 2.90 Å
Pd ×3 at 0.3333 0.6667 0.1667; neighbours 2 Pd at 2.85 Å, 6 Pu at 2.96 Å
Pd ×18 at 0.2739 0.0551 0.2759; neighbours 3 Pd at 2.85–2.97 Å, 7 Pu at 2.87–3.28 Å
Volume 145.1 Å³ per formula unit, formation energy -451 kJ/mol

Crystal structure

Pu3Pd5
Space group Cmcm (No. 63), 32 atoms in the conventional cell
Cell: a = 9.131 Å, b = 7.117 Å, c = 9.746 Å
Pu ×8 at 0.2983 0.5000 0.5000; neighbours 10 Pd at 2.95–3.19 Å, 7 Pu at 3.67–4.04 Å
Pu ×4 at 0.0000 0.3727 0.2500; neighbours 9 Pd at 2.79–3.14 Å, 8 Pu at 3.77–4.04 Å
Pd ×8 at 0.2213 0.2890 0.7500; neighbours 4 Pd at 2.74–3.06 Å, 6 Pu at 2.79–3.19 Å
Pd ×8 at 0.0000 0.3164 0.9500; neighbours 4 Pd at 2.79–2.83 Å, 6 Pu at 2.95–3.06 Å
Pd ×4 at 0.0000 0.0279 0.7500; neighbours 6 Pd at 2.74–3.06 Å, 5 Pu at 2.85–3.06 Å
Volume 158.3 Å³ per formula unit, formation energy -532 kJ/mol